Crystal structures (computed, ±6 kJ/mol per atom)

### UH10C4N3SO9
Space group P-1 (No. 2), 56 atoms in the conventional cell
Cell: a = 7.732 Å, b = 8.733 Å, c = 9.286 Å, α = 71.41 °, β = 87.56 °, γ = 89.62 °
U ×2 at 0.2067 0.7305 0.1234; neighbours 6 O at 1.77–2.45 Å, 1 N at 2.40 Å
H ×2 at 0.2831 0.9861 0.5718; neighbours 1 N at 1.02 Å
H ×2 at 0.2090 0.0119 0.7346; neighbours 1 N at 1.03 Å
H ×2 at 0.1141 0.1086 0.5723; neighbours 1 N at 1.03 Å
H ×2 at 0.0965 0.9048 0.6481; neighbours 1 N at 1.02 Å
H ×2 at 0.6202 0.6004 0.2687; neighbours 1 N at 1.02 Å
H ×2 at 0.7907 0.5138 0.2097; neighbours 1 N at 1.03 Å
H ×2 at 0.6246 0.4005 0.3055; neighbours 1 N at 1.03 Å
H ×2 at 0.6002 0.5217 0.1268; neighbours 1 N at 1.02 Å
H ×2 at 0.5074 0.2448 0.5252; neighbours 1 O at 0.97 Å
H ×2 at 0.7056 0.2331 0.5239; neighbours 1 O at 0.97 Å
C ×2 at 0.8458 0.7830 0.8844; neighbours 1 N at 1.18 Å, 1 S at 1.62 Å
C ×2 at 0.0642 0.3938 0.3660; neighbours 2 O at 1.23–1.28 Å, 1 C at 1.55 Å
C ×2 at 0.2366 0.4256 0.4308; neighbours 2 O at 1.23–1.28 Å, 1 C at 1.55 Å
C ×2 at 0.4467 0.0423 0.9309; neighbours 2 O at 1.25 Å, 1 C at 1.53 Å
S ×2 at 0.6715 0.8060 0.7896; neighbours 1 C at 1.62 Å
N ×2 at 0.9740 0.7667 0.9522; neighbours 1 C at 1.18 Å, 1 U at 2.40 Å
N ×2 at 0.1748 0.0034 0.6316; neighbours 4 H at 1.02 Å
N ×2 at 0.6580 0.5103 0.2262; neighbours 4 H at 1.02 Å
O ×2 at 0.0210 0.5072 0.2480; neighbours 1 C at 1.28 Å, 1 U at 2.38 Å
O ×2 at 0.9809 0.2688 0.4297; neighbours 1 C at 1.23 Å
O ×2 at 0.3112 0.5578 0.3531; neighbours 1 C at 1.28 Å, 1 U at 2.36 Å
O ×2 at 0.2875 0.3273 0.5480; neighbours 1 C at 1.23 Å
O ×2 at 0.3039 0.9775 0.9241; neighbours 1 C at 1.26 Å, 1 U at 2.45 Å
O ×2 at 0.4902 0.8321 0.1625; neighbours 1 C at 1.25 Å, 1 U at 2.45 Å
O ×2 at 0.0980 0.8469 0.2245; neighbours 1 U at 1.77 Å
O ×2 at 0.3213 0.6142 0.0242; neighbours 1 U at 1.78 Å
O ×2 at 0.6062 0.2138 0.4724; neighbours 2 H at 0.97 Å
Volume 296.9 Å³ per formula unit, formation energy -2966 kJ/mol

### U6H24C8N2S7O42
Space group C222_1 (No. 20), 356 atoms in the conventional cell
Cell: a = 10.261 Å, b = 18.499 Å, c = 22.846 Å
U ×8 at 0.0338 0.2439 0.4741; neighbours 7 O at 1.76–2.41 Å
U ×8 at 0.7622 0.2422 0.2496; neighbours 7 O at 1.76–2.70 Å
U ×8 at 0.3727 0.4708 0.3839; neighbours 7 O at 1.77–2.41 Å
H ×8 at 0.5502 0.0895 0.3741; neighbours 1 C at 1.09 Å
H ×8 at 0.4320 0.1111 0.3198; neighbours 1 C at 1.08 Å
H ×8 at 0.5357 0.0340 0.3109; neighbours 1 C at 1.09 Å
H ×8 at 0.8407 0.4605 0.2974; neighbours 1 C at 1.09 Å
H ×8 at 0.2404 0.0382 0.3086; neighbours 1 C at 1.09 Å
H ×8 at 0.7183 0.4602 0.3530; neighbours 1 C at 1.09 Å
H ×8 at 0.9999 0.4268 0.3693; neighbours 1 C at 1.09 Å
H ×8 at 0.8790 0.4283 0.4252; neighbours 1 C at 1.09 Å
H ×8 at 0.0244 0.4812 0.4323; neighbours 1 C at 1.09 Å
H ×8 at 0.2439 0.0318 0.4390; neighbours 1 C at 1.09 Å
H ×8 at 0.2685 0.1104 0.3958; neighbours 1 C at 1.08 Å
H ×8 at 0.3881 0.0861 0.4484; neighbours 1 C at 1.09 Å
C ×8 at 0.4830 0.0676 0.3419; neighbours 3 H at 1.08 Å, 1 N at 1.49 Å
C ×8 at 0.7891 0.4930 0.3297; neighbours 3 H at 1.09 Å, 1 N at 1.49 Å
C ×8 at 0.9519 0.4599 0.4021; neighbours 3 H at 1.09 Å, 1 N at 1.49 Å
C ×8 at 0.3163 0.0657 0.4176; neighbours 3 H at 1.08 Å, 1 N at 1.49 Å
S ×8 at 0.0028 0.1470 0.3367; neighbours 4 O at 1.46–1.48 Å
S ×8 at 0.7483 0.1135 0.4799; neighbours 4 O at 1.46 Å
S ×8 at 0.8429 0.2273 0.6041; neighbours 4 O at 1.46–1.48 Å
S ×4 at 0.5000 0.3869 0.2500; neighbours 4 O at 1.46 Å
N ×8 at 0.3854 0.0215 0.3727; neighbours 4 C at 1.49 Å
O ×8 at 0.1387 0.1864 0.5138; neighbours 1 U at 1.76 Å
O ×8 at 0.9324 0.3016 0.4325; neighbours 1 U at 1.77 Å
O ×8 at 0.0494 0.1573 0.3968; neighbours 1 S at 1.46 Å, 1 U at 2.39 Å
O ×8 at 0.8547 0.1658 0.4808; neighbours 1 S at 1.46 Å, 1 U at 2.34 Å
O ×8 at 0.9134 0.2716 0.5616; neighbours 1 S at 1.46 Å, 1 U at 2.41 Å
O ×8 at 0.1220 0.3492 0.5216; neighbours 1 S at 1.47 Å, 1 U at 2.41 Å
O ×8 at 0.2067 0.2834 0.4134; neighbours 1 S at 1.47 Å, 1 U at 2.37 Å
O ×8 at 0.6488 0.1786 0.2767; neighbours 1 U at 1.77 Å
O ×8 at 0.8737 0.3068 0.2232; neighbours 1 U at 1.76 Å
O ×8 at 0.6172 0.3411 0.2526; neighbours 1 S at 1.47 Å, 1 U at 2.36 Å
O ×8 at 0.7319 0.3148 0.3512; neighbours 1 U at 2.70 Å
O ×8 at 0.9109 0.2052 0.3217; neighbours 1 S at 1.47 Å, 1 U at 2.35 Å
O ×8 at 0.1165 0.1502 0.2968; neighbours 1 S at 1.48 Å, 1 U at 2.36 Å
O ×8 at 0.6547 0.2333 0.1605; neighbours 1 S at 1.48 Å, 1 U at 2.32 Å
O ×8 at 0.2338 0.4591 0.3390; neighbours 1 U at 1.77 Å
O ×8 at 0.5138 0.4825 0.4271; neighbours 1 U at 1.77 Å
O ×8 at 0.2541 0.4318 0.4675; neighbours 1 S at 1.47 Å, 1 U at 2.38 Å
O ×8 at 0.7576 0.0690 0.4268; neighbours 1 S at 1.47 Å, 1 U at 2.38 Å
O ×8 at 0.9400 0.0766 0.3303; neighbours 1 S at 1.46 Å, 1 U at 2.41 Å
O ×8 at 0.4991 0.4325 0.3022; neighbours 1 S at 1.46 Å, 1 U at 2.38 Å
O ×8 at 0.4068 0.3429 0.3888; neighbours 1 S at 1.46 Å, 1 U at 2.40 Å
Volume 1084.2 Å³ per formula unit, formation energy -12355 kJ/mol

### U2H12C2N2S3O16
Space group P1 (No. 1), 74 atoms in the conventional cell
Cell: a = 8.445 Å, b = 9.724 Å, c = 9.783 Å, α = 90.16 °, β = 95.96 °, γ = 90.23 °
U: neighbours 7 O at 1.76–2.46 Å
H: neighbours 0 to 1 N at 1.02 Å, 0 to 1 C at 1.08 Å
C: neighbours 3 H at 1.08 Å, 1 N at 1.48 Å
S: neighbours 4 O at 1.44–1.49 Å
N: neighbours 3 H at 1.02 Å, 1 C at 1.48 Å
O: neighbours 0 to 1 S at 1.44–1.49 Å, 0 to 1 U at 1.76–2.46 Å
Volume 399.5 Å³ per formula unit, formation energy -5186 kJ/mol

### VH24C8N2S2O9
Space group P2_1/c (No. 14), 184 atoms in the conventional cell
Cell: a = 12.937 Å, b = 9.035 Å, c = 18.269 Å, β = 130.48 °
V ×4 at 0.2122 0.0537 0.5626; neighbours 5 O at 1.59–2.01 Å
H ×4 at 0.5321 0.4388 0.5997; neighbours 1 C at 1.09 Å
H ×4 at 0.6416 0.5852 0.6197; neighbours 1 C at 1.09 Å
H ×4 at 0.6561 0.5154 0.7173; neighbours 1 C at 1.08 Å
H ×4 at 0.3359 0.6756 0.6306; neighbours 1 C at 1.09 Å
H ×4 at 0.3678 0.4877 0.6187; neighbours 1 C at 1.09 Å
H ×4 at 0.4867 0.5840 0.7300; neighbours 1 C at 1.09 Å
H ×4 at 0.3104 0.7562 0.4987; neighbours 1 C at 1.09 Å
H ×4 at 0.4381 0.7168 0.4904; neighbours 1 C at 1.09 Å
H ×4 at 0.3347 0.5706 0.4789; neighbours 1 C at 1.09 Å
H ×4 at 0.6345 0.7676 0.7457; neighbours 1 C at 1.09 Å
H ×4 at 0.6021 0.8312 0.6397; neighbours 1 C at 1.09 Å
H ×4 at 0.4826 0.8684 0.6556; neighbours 1 C at 1.08 Å
H ×4 at 0.8766 0.6028 0.2470; neighbours 1 C at 1.09 Å
H ×4 at 0.9028 0.4729 0.1863; neighbours 1 C at 1.09 Å
H ×4 at 0.7436 0.4788 0.1593; neighbours 1 C at 1.09 Å
H ×4 at 0.7322 0.4052 0.2810; neighbours 1 C at 1.09 Å
H ×4 at 0.8774 0.3255 0.3915; neighbours 1 C at 1.09 Å
H ×4 at 0.8750 0.5190 0.3704; neighbours 1 C at 1.09 Å
H ×4 at 0.7495 0.2283 0.1952; neighbours 1 C at 1.09 Å
H ×4 at 0.9005 0.2149 0.2102; neighbours 1 C at 1.09 Å
H ×4 at 0.9001 0.1478 0.3023; neighbours 1 C at 1.09 Å
H ×4 at 0.0859 0.3066 0.4215; neighbours 1 C at 1.09 Å
H ×4 at 0.0957 0.3611 0.3321; neighbours 1 C at 1.09 Å
H ×4 at 0.0815 0.4981 0.3966; neighbours 1 C at 1.09 Å
C ×4 at 0.5870 0.5381 0.6407; neighbours 3 H at 1.08 Å, 1 N at 1.49 Å
C ×4 at 0.4133 0.5946 0.6521; neighbours 3 H at 1.09 Å, 1 N at 1.49 Å
C ×4 at 0.3841 0.6757 0.5133; neighbours 3 H at 1.09 Å, 1 N at 1.49 Å
C ×4 at 0.5569 0.7901 0.6692; neighbours 3 H at 1.08 Å, 1 N at 1.49 Å
C ×4 at 0.8527 0.4929 0.2153; neighbours 3 H at 1.09 Å, 1 N at 1.49 Å
C ×4 at 0.8421 0.4099 0.3373; neighbours 3 H at 1.09 Å, 1 N at 1.49 Å
C ×4 at 0.8600 0.2307 0.2465; neighbours 3 H at 1.09 Å, 1 N at 1.49 Å
C ×4 at 0.0534 0.3872 0.3660; neighbours 3 H at 1.09 Å, 1 N at 1.49 Å
S ×4 at 0.9801 0.8406 0.3981; neighbours 4 O at 1.45–1.51 Å
S ×4 at 0.3904 0.1693 0.5534; neighbours 4 O at 1.44–1.53 Å
N ×4 at 0.4854 0.6492 0.6190; neighbours 4 C at 1.49 Å
N ×4 at 0.9024 0.3804 0.2916; neighbours 4 C at 1.49 Å
O ×4 at 0.2754 0.9282 0.6422; neighbours 1 V at 1.59 Å
O ×4 at 0.0384 0.9921 0.4402; neighbours 1 S at 1.51 Å, 1 V at 1.96 Å
O ×4 at 0.8847 0.8079 0.4169; neighbours 1 S at 1.51 Å, 1 V at 1.97 Å
O ×4 at 0.9033 0.8491 0.2954; neighbours 1 S at 1.45 Å
O ×4 at 0.0862 0.7300 0.4466; neighbours 1 S at 1.45 Å
O ×4 at 0.3002 0.0337 0.5042; neighbours 1 S at 1.52 Å, 1 V at 2.01 Å
O ×4 at 0.5326 0.1311 0.6189; neighbours 1 S at 1.44 Å
O ×4 at 0.3442 0.2182 0.6083; neighbours 1 S at 1.53 Å, 1 V at 1.99 Å
O ×4 at 0.3547 0.2801 0.4835; neighbours 1 S at 1.44 Å
Volume 406.0 Å³ per formula unit, formation energy -2807 kJ/mol

### ZnH16C4N10S4O6
Space group P2_1/c (No. 14), 164 atoms in the conventional cell
Cell: a = 8.803 Å, b = 9.551 Å, c = 24.918 Å, β = 90.01 °
Zn ×4 at 0.7501 0.7500 0.5057; neighbours 4 S at 2.32–2.40 Å
H ×4 at 0.8556 0.1349 0.3173; neighbours 1 N at 1.01 Å
H ×4 at 0.6437 0.3641 0.3177; neighbours 1 N at 1.01 Å
H ×4 at 0.9009 0.1228 0.3850; neighbours 1 N at 1.01 Å
H ×4 at 0.5988 0.3768 0.3854; neighbours 1 N at 1.01 Å
H ×4 at 0.6067 0.8421 0.3230; neighbours 1 N at 1.02 Å
H ×4 at 0.8928 0.6569 0.3229; neighbours 1 N at 1.02 Å
H ×4 at 0.6782 0.9779 0.2818; neighbours 1 N at 1.01 Å
H ×4 at 0.8215 0.5209 0.2819; neighbours 1 N at 1.02 Å
H ×4 at 0.8664 0.3268 0.5479
H ×4 at 0.6339 0.1748 0.5485
H ×4 at 0.9241 0.3007 0.5673
H ×4 at 0.5740 0.1987 0.5675
H ×4 at 0.9242 0.6233 0.6832; neighbours 1 N at 1.03 Å
H ×4 at 0.5756 0.8767 0.6830; neighbours 1 N at 1.03 Å
H ×4 at 0.7782 0.5017 0.6741; neighbours 1 N at 1.03 Å
H ×4 at 0.7218 0.9981 0.6740; neighbours 1 N at 1.03 Å
C ×4 at 0.8521 0.5970 0.6067; neighbours 1 N at 1.28 Å, 1 S at 1.64 Å
C ×4 at 0.6478 0.9031 0.6065; neighbours 1 N at 1.28 Å, 1 S at 1.64 Å
C ×4 at 0.7515 0.9762 0.3589; neighbours 3 N at 1.32–1.36 Å
C ×4 at 0.7480 0.5231 0.3590; neighbours 3 N at 1.32–1.36 Å
S ×4 at 0.9561 0.6855 0.5640; neighbours 1 C at 1.64 Å, 1 Zn at 2.40 Å
S ×4 at 0.5438 0.8150 0.5638; neighbours 1 C at 1.64 Å, 1 Zn at 2.40 Å
S ×4 at 0.8416 0.9380 0.4562; neighbours 1 N at 1.64 Å, 1 Zn at 2.32 Å
S ×4 at 0.6589 0.5614 0.4564; neighbours 1 N at 1.64 Å, 1 Zn at 2.32 Å
N ×4 at 0.8417 0.0871 0.3532; neighbours 2 H at 1.01 Å, 1 C at 1.33 Å
N ×4 at 0.6580 0.4121 0.3535; neighbours 2 H at 1.01 Å, 1 C at 1.33 Å
N ×4 at 0.6740 0.9275 0.3176; neighbours 2 H at 1.01 Å, 1 C at 1.32 Å
N ×4 at 0.8254 0.5715 0.3177; neighbours 2 H at 1.02 Å, 1 C at 1.32 Å
N ×4 at 0.7710 0.5948 0.4056; neighbours 1 C at 1.36 Å, 1 S at 1.64 Å
N ×4 at 0.7286 0.9050 0.4057; neighbours 1 C at 1.36 Å, 1 S at 1.64 Å
N ×4 at 0.8506 0.5740 0.6574; neighbours 2 H at 1.03 Å, 1 C at 1.28 Å
N ×4 at 0.6493 0.9259 0.6572; neighbours 2 H at 1.03 Å, 1 C at 1.28 Å
N ×4 at 0.9161 0.3218 0.2206; neighbours 3 O at 1.23–1.26 Å
N ×4 at 0.5846 0.1781 0.2209; neighbours 3 O at 1.23–1.26 Å
O ×4 at 0.8025 0.4007 0.2275; neighbours 1 N at 1.26 Å
O ×4 at 0.6986 0.0997 0.2279; neighbours 1 N at 1.26 Å
O ×4 at 0.9602 0.2963 0.1747; neighbours 1 N at 1.23 Å
O ×4 at 0.5401 0.2028 0.1750; neighbours 1 N at 1.23 Å
O ×4 at 0.9815 0.2704 0.2609; neighbours 1 N at 1.26 Å
O ×4 at 0.5193 0.2299 0.2612; neighbours 1 N at 1.26 Å
Volume 523.8 Å³ per formula unit, formation energy -194 kJ/mol

### ZnH12C6N10S2O2
Space group C2/c (No. 15), 132 atoms in the conventional cell
Cell: a = 18.946 Å, b = 4.682 Å, c = 18.060 Å, β = 114.11 °
Zn ×4 at 0.0000 0.6496 0.2500; neighbours 4 N at 1.96 Å
H ×8 at 0.8793 0.2927 0.5455; neighbours 1 N at 1.01 Å
H ×8 at 0.9554 0.4786 0.5366; neighbours 1 N at 1.01 Å
H ×8 at 0.3195 0.4249 0.4570; neighbours 1 N at 1.01 Å
H ×8 at 0.3428 0.3519 0.3755; neighbours 1 N at 1.02 Å
H ×8 at 0.3175 0.2040 0.2299; neighbours 1 O at 0.97 Å
H ×8 at 0.2661 0.0101 0.2571; neighbours 1 O at 0.98 Å
C ×8 at 0.9575 0.0508 0.3630; neighbours 2 N at 1.17–1.29 Å
C ×8 at 0.4057 0.6720 0.4518; neighbours 3 N at 1.33–1.35 Å
C ×8 at 0.1343 0.2445 0.3558; neighbours 1 N at 1.17 Å, 1 S at 1.63 Å
S ×8 at 0.2017 0.0141 0.4045; neighbours 1 C at 1.63 Å
N ×8 at 0.0862 0.4124 0.3208; neighbours 1 C at 1.17 Å, 1 Zn at 1.96 Å
N ×8 at 0.9643 0.9013 0.3146; neighbours 1 C at 1.17 Å, 1 Zn at 1.96 Å
N ×8 at 0.4552 0.7274 0.4170; neighbours 2 C at 1.29–1.35 Å
N ×8 at 0.9112 0.3369 0.5136; neighbours 2 H at 1.01 Å, 1 C at 1.33 Å
N ×8 at 0.3531 0.4657 0.4268; neighbours 2 H at 1.01 Å, 1 C at 1.33 Å
O ×8 at 0.2926 0.1945 0.2670; neighbours 2 H at 0.97 Å
Volume 365.6 Å³ per formula unit, formation energy -752 kJ/mol

### ZnH10C2N6S3O4
Space group P-1 (No. 2), 52 atoms in the conventional cell
Cell: a = 6.463 Å, b = 6.876 Å, c = 12.338 Å, α = 93.39 °, β = 93.31 °, γ = 102.27 °
Zn ×2 at 0.1389 0.2677 0.7247; neighbours 1 O at 2.03 Å, 2 N at 2.15–2.17 Å, 2 S at 2.35–2.38 Å
H ×2 at 0.3951 0.0797 0.8544; neighbours 1 N at 1.03 Å
H ×2 at 0.4949 0.3215 0.8491; neighbours 1 N at 1.02 Å
H ×2 at 0.3752 0.2457 0.0230; neighbours 1 N at 1.03 Å
H ×2 at 0.1225 0.3178 0.1263; neighbours 1 N at 1.02 Å
H ×2 at 0.8551 0.2621 0.0758; neighbours 1 N at 1.01 Å
H ×2 at 0.3953 0.0734 0.6176; neighbours 1 N at 1.02 Å
H ×2 at 0.5054 0.3143 0.6399; neighbours 1 N at 1.02 Å
H ×2 at 0.4098 0.2238 0.4477; neighbours 1 N at 1.02 Å
H ×2 at 0.1879 0.2845 0.3191; neighbours 1 N at 1.02 Å
H ×2 at 0.9322 0.3004 0.3442; neighbours 1 N at 1.02 Å
C ×2 at 0.0712 0.2444 0.9642; neighbours 2 N at 1.32–1.34 Å, 1 S at 1.71 Å
C ×2 at 0.1102 0.2508 0.4747; neighbours 2 N at 1.32–1.35 Å, 1 S at 1.70 Å
S ×2 at 0.8886 0.1871 0.8546; neighbours 1 C at 1.71 Å, 1 Zn at 2.35 Å
S ×2 at 0.9144 0.2407 0.5623; neighbours 1 C at 1.70 Å, 1 Zn at 2.38 Å
S ×2 at 0.4452 0.7086 0.7702; neighbours 4 O at 1.47–1.49 Å
N ×2 at 0.3582 0.2175 0.8547; neighbours 2 H at 1.02 Å, 1 N at 1.41 Å, 1 Zn at 2.17 Å
N ×2 at 0.2800 0.2586 0.9556; neighbours 1 H at 1.03 Å, 1 C at 1.34 Å, 1 N at 1.41 Å
N ×2 at 0.3688 0.2145 0.6139; neighbours 2 H at 1.02 Å, 1 N at 1.40 Å, 1 Zn at 2.15 Å
N ×2 at 0.3130 0.2518 0.5067; neighbours 1 H at 1.02 Å, 1 C at 1.35 Å, 1 N at 1.40 Å
N ×2 at 0.0111 0.2762 0.0631; neighbours 2 H at 1.01 Å, 1 C at 1.32 Å
N ×2 at 0.0668 0.2569 0.3690; neighbours 2 H at 1.02 Å, 1 C at 1.32 Å
O ×2 at 0.2365 0.5700 0.7392; neighbours 1 S at 1.49 Å, 1 Zn at 2.03 Å
O ×2 at 0.4878 0.8529 0.6870; neighbours 1 S at 1.47 Å
O ×2 at 0.4307 0.8104 0.8771; neighbours 1 S at 1.47 Å
O ×2 at 0.6120 0.5919 0.7770; neighbours 1 S at 1.48 Å
Volume 266.7 Å³ per formula unit, formation energy -1212 kJ/mol

### ZnH12C3N6S4O4
Space group Pca2_1 (No. 29), 120 atoms in the conventional cell
Cell: a = 11.013 Å, b = 7.676 Å, c = 15.523 Å
Zn ×4 at 0.0706 0.3451 0.6486; neighbours 1 O at 1.98 Å, 3 S at 2.32 Å
H ×4 at 0.0349 0.3798 0.2272; neighbours 1 N at 1.01 Å
H ×4 at 0.0387 0.1348 0.9391; neighbours 1 N at 1.01 Å
H ×4 at 0.0588 0.3266 0.3348; neighbours 1 N at 1.02 Å
H ×4 at 0.0837 0.9178 0.0813; neighbours 1 N at 1.01 Å
H ×4 at 0.1120 0.7063 0.9233; neighbours 1 N at 1.02 Å
H ×4 at 0.1456 0.8179 0.5073; neighbours 1 N at 1.02 Å
H ×4 at 0.1505 0.6657 0.5918; neighbours 1 N at 1.01 Å
H ×4 at 0.1542 0.2892 0.9492; neighbours 1 N at 1.01 Å
H ×4 at 0.2012 0.0496 0.7365; neighbours 1 N at 1.01 Å
H ×4 at 0.2133 0.9833 0.3249; neighbours 1 N at 1.02 Å
H ×4 at 0.2179 0.0297 0.1002; neighbours 1 N at 1.02 Å
H ×4 at 0.2432 0.5893 0.8942; neighbours 1 N at 1.01 Å
C ×4 at 0.0062 0.3313 0.0236; neighbours 2 N at 1.32 Å, 1 S at 1.73 Å
C ×4 at 0.1146 0.6049 0.8022; neighbours 2 N at 1.32 Å, 1 S at 1.74 Å
C ×4 at 0.1364 0.9354 0.2078; neighbours 2 N at 1.32 Å, 1 S at 1.73 Å
S ×4 at 0.0138 0.8321 0.2547; neighbours 1 C at 1.73 Å, 1 Zn at 2.33 Å
S ×4 at 0.0792 0.4963 0.0792; neighbours 1 C at 1.73 Å, 1 Zn at 2.32 Å
S ×4 at 0.2094 0.5136 0.7250; neighbours 1 C at 1.74 Å, 1 Zn at 2.33 Å
S ×4 at 0.1299 0.1584 0.4770; neighbours 4 O at 1.46–1.51 Å
N ×4 at 0.0003 0.6462 0.7859; neighbours 2 H at 1.01 Å, 1 C at 1.32 Å
N ×4 at 0.0685 0.2502 0.9629; neighbours 2 H at 1.01 Å, 1 C at 1.32 Å
N ×4 at 0.1064 0.7179 0.5408; neighbours 2 H at 1.01 Å, 1 C at 1.32 Å
N ×4 at 0.1489 0.9550 0.1236; neighbours 2 H at 1.01 Å, 1 C at 1.32 Å
N ×4 at 0.1611 0.6385 0.8789; neighbours 2 H at 1.01 Å, 1 C at 1.32 Å
N ×4 at 0.2214 0.9968 0.2600; neighbours 2 H at 1.01 Å, 1 C at 1.33 Å
O ×4 at 0.0010 0.8754 0.9702; neighbours 1 S at 1.47 Å
O ×4 at 0.1606 0.1871 0.5709; neighbours 1 S at 1.51 Å, 1 Zn at 1.98 Å
O ×4 at 0.1650 0.3133 0.4279; neighbours 1 S at 1.46 Å
O ×4 at 0.2001 0.0058 0.4491; neighbours 1 S at 1.47 Å
Volume 328.1 Å³ per formula unit, formation energy -1508 kJ/mol